Relaxed crystal structures (computed, ±1.2 kcal/mol per atom)

### PmBi3
Space group I4/mmm (No. 139), 8 atoms in the conventional cell
Cell: a = 4.615 Å, c = 11.014 Å
Pm ×2 at 0.0000 0.0000 0.0000; neighbours 12 Bi at 3.26–3.59 Å, 4 Pm at 4.61 Å
Bi ×4 at 0.0000 0.5000 0.2500; neighbours 8 Bi at 3.26–3.59 Å, 4 Pm at 3.59 Å
Bi ×2 at 0.0000 0.0000 0.5000; neighbours 4 Pm at 3.26 Å, 8 Bi at 3.59 Å
Volume 117.3 Å³ per formula unit, formation energy -52 kcal/mol
Same arrangement of atoms: PuBi3, ZrIn3

### Mg5Y5Fe4Al12Si6
Space group P4/mmm (No. 123), 32 atoms in the conventional cell
Cell: a = 11.851 Å, c = 3.975 Å
Y ×4 at 0.7528 0.0000 0.0000; neighbours 8 Al at 2.97–2.99 Å, 1 Si at 3.00 Å, 4 Mg at 3.54–3.58 Å, 2 Fe at 3.78 Å, 4 Y at 3.98–4.14 Å
Y ×1 at 0.5000 0.5000 0.0000; neighbours 8 Si at 3.00 Å, 4 Mg at 3.38 Å, 4 Fe at 3.62 Å, 2 Y at 3.98 Å
Mg ×4 at 0.7019 0.7019 0.0000; neighbours 2 Fe at 2.69 Å, 6 Al at 2.94–3.03 Å, 4 Si at 3.11 Å, 3 Y at 3.38–3.58 Å
Mg ×1 at 0.0000 0.0000 0.5000; neighbours 4 Al at 2.82 Å, 8 Y at 3.54 Å
Al ×8 at 0.6135 0.8730 0.5000; neighbours 2 Fe at 2.53 Å, 3 Si at 2.56–2.83 Å, 3 Al at 2.63–3.01 Å, 2 Y at 2.99 Å, 2 Mg at 3.03 Å
Al ×4 at 0.8315 0.8315 0.5000; neighbours 2 Al at 2.63 Å, 3 Mg at 2.82–2.94 Å, 4 Y at 2.97 Å
Fe ×4 at 0.8053 0.5000 0.0000; neighbours 3 Si at 2.31–2.42 Å, 4 Al at 2.53 Å, 2 Mg at 2.69 Å, 3 Y at 3.62–3.78 Å
Si ×4 at 0.6892 0.5000 0.5000; neighbours 2 Fe at 2.42 Å, 2 Al at 2.56 Å, 2 Y at 3.00 Å, 4 Mg at 3.11 Å
Si ×2 at 0.5000 0.0000 0.0000; neighbours 2 Fe at 2.31 Å, 8 Al at 2.83 Å, 2 Y at 3.00 Å
Volume 558.3 Å³ per formula unit, formation energy -271 kcal/mol
Same arrangement of atoms: Mg5Dy5Fe4Al12Si6

### RbCuGd2Se4
Space group Cmcm (No. 63), 32 atoms in the conventional cell
Cell: a = 4.133 Å, b = 14.176 Å, c = 14.347 Å
Rb ×4 at 0.5000 0.1104 0.7500; neighbours 8 Se at 3.28–3.91 Å
Gd ×8 at 0.0000 0.1340 0.0629; neighbours 6 Se at 2.84–2.95 Å
Cu ×4 at 0.0000 0.3377 0.7500; neighbours 4 Se at 2.45 Å
Se ×4 at 0.0000 0.0693 0.2500; neighbours 2 Cu at 2.45 Å, 2 Gd at 2.84 Å, 2 Rb at 3.28 Å
Se ×8 at 0.5000 0.2636 0.1107; neighbours 1 Cu at 2.46 Å, 3 Gd at 2.85–2.88 Å, 2 Rb at 3.38 Å
Se ×4 at 0.0000 0.5000 0.0000; neighbours 4 Gd at 2.95 Å, 2 Rb at 3.91 Å
Volume 210.2 Å³ per formula unit, formation energy -323 kcal/mol

### Sr2InF7
Space group P2_1/c (No. 14), 40 atoms in the conventional cell
Cell: a = 5.432 Å, b = 12.208 Å, c = 8.245 Å, β = 90.61 °
Sr ×4 at 0.2641 0.2788 0.5544; neighbours 10 F at 2.44–3.18 Å
Sr ×4 at 0.7361 0.0622 0.3245; neighbours 10 F at 2.44–3.22 Å
In ×4 at 0.7796 0.3748 0.2874; neighbours 7 F at 2.08–2.17 Å
F ×4 at 0.2928 0.8589 0.9658; neighbours 1 In at 2.09 Å, 3 Sr at 2.58–3.18 Å
F ×4 at 0.8692 0.5731 0.6258; neighbours 1 In at 2.13 Å, 2 Sr at 2.44 Å
F ×4 at 0.9939 0.2291 0.2978; neighbours 1 In at 2.13 Å, 3 Sr at 2.48–2.63 Å
F ×4 at 0.9933 0.3957 0.0748; neighbours 1 In at 2.13 Å, 3 Sr at 2.53–2.64 Å
F ×4 at 0.5131 0.2451 0.3065; neighbours 1 In at 2.15 Å, 3 Sr at 2.48–2.54 Å
F ×4 at 0.5143 0.3956 0.0903; neighbours 1 In at 2.17 Å, 3 Sr at 2.54–2.56 Å
F ×4 at 0.3001 0.0414 0.2117; neighbours 1 In at 2.08 Å, 3 Sr at 2.55–3.22 Å
Volume 136.7 Å³ per formula unit, formation energy -850 kcal/mol

### Sr4Nb3PO14
Space group P1 (No. 1), 22 atoms in the conventional cell
Cell: a = 4.022 Å, b = 5.625 Å, c = 13.106 Å, α = 86.22 °, β = 81.36 °, γ = 89.86 °
Sr ×1 at 0.2984 0.0749 0.4095; neighbours 8 O at 2.47–3.37 Å
Sr ×1 at 0.7099 0.5276 0.5963; neighbours 9 O at 2.48–3.07 Å
Sr ×1 at 0.4779 0.4795 0.1024; neighbours 12 O at 2.55–3.28 Å
Sr ×1 at 0.5422 0.9280 0.9148; neighbours 11 O at 2.49–3.36 Å
Nb ×1 at 0.8513 0.5590 0.3193; neighbours 6 O at 1.78–2.39 Å
Nb ×1 at 0.1861 0.9750 0.6748; neighbours 6 O at 1.82–2.26 Å
Nb ×1 at 0.0483 0.4131 0.8782; neighbours 6 O at 1.81–2.42 Å
P ×1 at 0.0048 0.0359 0.1343; neighbours 4 O at 1.51–1.56 Å
O ×1 at 0.3818 0.0178 0.1241; neighbours 1 P at 1.51 Å, 3 Sr at 2.62–3.08 Å
O ×1 at 0.5508 0.3833 0.8966; neighbours 2 Nb at 1.99–2.08 Å, 3 Sr at 2.56–3.09 Å
O ×1 at 0.8718 0.7838 0.1784; neighbours 1 P at 1.56 Å, 1 Nb at 2.16 Å, 2 Sr at 2.67–3.06 Å
O ×1 at 0.0914 0.0960 0.8210; neighbours 2 Nb at 1.98–2.06 Å, 2 Sr at 2.49–2.52 Å
O ×1 at 0.8078 0.8119 0.3953; neighbours 1 Nb at 1.78 Å, 3 Sr at 2.51–2.96 Å
O ×1 at 0.2074 0.2559 0.5972; neighbours 1 Nb at 1.82 Å, 3 Sr at 2.52–2.70 Å
O ×1 at 0.2219 0.7836 0.5635; neighbours 1 Nb at 1.86 Å, 3 Sr at 2.48–2.50 Å
O ×1 at 0.7854 0.3277 0.4255; neighbours 1 Nb at 1.83 Å, 3 Sr at 2.47–2.55 Å
O ×1 at 0.9413 0.1205 0.0237; neighbours 1 P at 1.55 Å, 1 Nb at 2.42 Å, 4 Sr at 2.59–3.28 Å
O ×1 at 0.0235 0.6246 0.9836; neighbours 1 Nb at 1.87 Å, 4 Sr at 2.59–2.79 Å
O ×1 at 0.8865 0.2410 0.2060; neighbours 1 P at 1.56 Å, 1 Nb at 2.39 Å, 3 Sr at 2.60–3.37 Å
O ×1 at 0.1113 0.6155 0.7639; neighbours 2 Nb at 1.81–2.26 Å, 3 Sr at 2.98–3.36 Å
O ×1 at 0.3459 0.5250 0.2962; neighbours 2 Nb at 1.98–2.11 Å, 2 Sr at 2.55–2.84 Å
O ×1 at 0.6544 0.9406 0.6956; neighbours 2 Nb at 1.95–2.12 Å, 2 Sr at 2.73–2.84 Å
Volume 292.5 Å³ per formula unit, formation energy -1586 kcal/mol

### CaSnN2
Space group Pna2_1 (No. 33), 16 atoms in the conventional cell
Cell: a = 6.059 Å, b = 7.733 Å, c = 5.564 Å
Ca ×4 at 0.5801 0.8771 0.9754; neighbours 5 N at 2.34–3.16 Å
Sn ×4 at 0.5685 0.3730 0.9938; neighbours 4 N at 2.04–2.08 Å
N ×4 at 0.5468 0.3975 0.3627; neighbours 2 Sn at 2.04–2.07 Å, 2 Ca at 2.34 Å
N ×4 at 0.5989 0.8522 0.4091; neighbours 2 Sn at 2.07 Å, 3 Ca at 2.39–3.16 Å
Volume 65.2 Å³ per formula unit, formation energy -48 kcal/mol